Crystal structure (computed, from a machine-learned potential, ±0.03 eV per atom)

Tl2Ca3O6
Space group Pbam (No. 55), 44 atoms in the conventional cell
Cell: a = 11.213 Å, b = 16.390 Å, c = 3.321 Å
Ca ×4; neighbours 7 O at 2.43–2.65 Å
Ca ×4; neighbours 6 O at 2.32–2.40 Å
Ca ×4; neighbours 6 O at 2.31–2.47 Å
Tl ×4; neighbours 6 O at 2.19–2.61 Å
Tl ×4; neighbours 6 O at 2.08–2.50 Å
O ×4; neighbours 1 Tl at 2.19 Å, 4 Ca at 2.34–2.46 Å
O ×4; neighbours 2 Tl at 2.20 Å, 2 Ca at 2.31–2.32 Å
O ×4; neighbours 4 Tl at 2.38–2.50 Å, 2 Ca at 2.40–2.47 Å
O ×2; neighbours 4 Tl at 2.37 Å, 2 Ca at 2.65 Å
O ×4; neighbours 1 Tl at 2.08 Å, 4 Ca at 2.39–2.47 Å
O ×2; neighbours 4 Ca at 2.33 Å, 2 Tl at 2.61 Å
O ×4; neighbours 1 Tl at 2.08 Å, 4 Ca at 2.38–2.43 Å
Volume 152.6 Å³ per formula unit, formation energy -24.30 eV per formula unit